# Relaxed crystal structures (computed, ±0.04 eV per atom)

### UCO6
Space group P2/m (No. 10), 8 atoms in the conventional cell
Cell: a = 4.534 Å, b = 4.535 Å, c = 6.622 Å, β = 102.78 °
U ×1 at 0.0000 0.0000 0.0000; neighbours 6 O at 1.78–2.27 Å
C ×1 at 0.5000 0.5000 0.5000; neighbours 2 O at 1.16 Å
O ×2 at 0.1073 0.0000 0.2753; neighbours 1 U at 1.78 Å
O ×1 at 0.0000 0.5000 0.0000; neighbours 2 U at 2.27 Å
O ×2 at 0.3968 0.5000 0.6455; neighbours 1 C at 1.16 Å
O ×1 at 0.5000 0.0000 0.0000; neighbours 2 U at 2.27 Å
Volume 132.8 Å³ per formula unit, formation energy -14.29 eV per formula unit

### Rb2U2O7
Space group Pm (No. 6), 11 atoms in the conventional cell
Cell: a = 6.954 Å, b = 4.028 Å, c = 7.306 Å, β = 108.46 °
Rb ×1 at 0.4964 0.5000 0.4892; neighbours 7 O at 2.78–3.44 Å
Rb ×1 at 0.0030 0.0000 0.5069; neighbours 8 O at 2.82–3.46 Å
U ×1 at 0.9783 0.5000 0.9970; neighbours 7 O at 1.84–2.55 Å
U ×1 at 0.5142 0.0000 0.9907; neighbours 6 O at 1.88–2.25 Å
O ×1 at 0.5950 0.0000 0.2616; neighbours 1 U at 1.88 Å, 3 Rb at 2.83 Å
O ×1 at 0.0789 0.5000 0.2619; neighbours 1 U at 1.84 Å, 3 Rb at 2.85 Å
O ×1 at 0.4198 0.0000 0.7195; neighbours 1 U at 1.88 Å, 3 Rb at 2.78–2.82 Å
O ×1 at 0.8986 0.5000 0.7321; neighbours 1 U at 1.84 Å, 3 Rb at 2.80–2.84 Å
O ×1 at 0.8436 0.0000 0.0076; neighbours 3 U at 2.23–2.25 Å, 1 Rb at 3.46 Å
O ×1 at 0.6180 0.5000 0.9835; neighbours 3 U at 2.15–2.48 Å, 1 Rb at 3.44 Å
O ×1 at 0.1992 0.0000 0.9849; neighbours 3 U at 2.18–2.55 Å, 1 Rb at 3.32 Å
Volume 194.1 Å³ per formula unit, formation energy -33.12 eV per formula unit

* * *

# Relaxed crystal structures (±1.2 kcal/mol per atom)

### MnBi
Space group P6_3/mmc (No. 194), 4 atoms in the conventional cell
Cell: a = 4.243 Å, c = 6.745 Å
Mn ×2 at 0.3333 0.6667 0.2500
Bi ×2 at 0.0000 0.0000 0.0000
Volume 52.6 Å³ per formula unit, formation energy 10 kcal/mol

---

### Li5Fe3V2O10
Space group P-1 (No. 2), 20 atoms in the conventional cell
Cell: a = 5.042 Å, b = 5.070 Å, c = 7.717 Å, α = 71.08 °, β = 71.39 °, γ = 79.79 °
Li ×2 at 0.2226 0.4996 0.5881
Li ×2 at 0.3870 0.4858 0.2243
Li ×1 at 0.5000 0.0000 0.5000
V ×2 at 0.0890 0.9832 0.3168
Fe ×1 at 0.0000 0.5000 0.0000
Fe ×2 at 0.6873 0.9980 0.1118
O ×2 at 0.0505 0.7587 0.1418
O ×2 at 0.3334 0.2321 0.0600
O ×2 at 0.1393 0.2333 0.4586
O ×2 at 0.2302 0.7519 0.7618
O ×2 at 0.4426 0.7681 0.3393
Volume 176.3 Å³ per formula unit, formation energy -1002 kcal/mol

---

### Li2CuPO4
Space group Pc (No. 7), 16 atoms in the conventional cell
Cell: a = 4.974 Å, b = 5.333 Å, c = 7.836 Å, β = 129.06 °
Li ×2 at 0.7513 0.1754 0.2519
Li ×2 at 0.5000 0.3451 0.5000
Cu ×2 at 0.2555 0.8396 0.2450
P ×2 at 0.0047 0.3304 0.0003
O ×2 at 0.0979 0.2047 0.2092
O ×2 at 0.7144 0.8178 0.2930
O ×2 at 0.8798 0.5992 0.9871
O ×2 at 0.3252 0.6654 0.5122
Volume 80.7 Å³ per formula unit, formation energy -418 kcal/mol